Polymorphs of Li4Mn3VO8 (calculated, ±2 kcal/mol)

a) R-3, 143.6 Å³ per formula unit, relative energy 6.7 kcal/mol
   Li: 6 O at 2.00–2.24 Å
   Mn: 6 O at 1.92–2.17 Å
   V: 6 O at 2.01 Å
   O: 2 to 3 Mn at 1.92–2.17 Å, 3 Li at 2.00–2.24 Å, 0 to 1 V at 2.01 Å

b) C2/m, 143.8 Å³ per formula unit, relative energy 0.0 kcal/mol
   Li: 6 O at 2.06–2.33 Å
   Mn: 6 O at 1.92–2.26 Å, 0 to 2 V at 2.83 Å
   V: 6 O at 1.97–2.10 Å, 2 Mn at 2.83 Å
   O: 2 to 3 Mn at 1.92–2.26 Å, 0 to 1 V at 1.97–2.10 Å, 3 Li at 2.06–2.33 Å